# Relaxed crystal structures (calculated, ±1.2 kcal/mol per atom)

### Al2VCl8
Space group C2/c (No. 15), 44 atoms in the conventional cell
Cell: a = 16.801 Å, b = 7.591 Å, c = 11.579 Å, β = 131.30 °
Al ×8 at 0.4103 0.7538 0.9648; neighbours 4 Cl at 2.08–2.17 Å
V ×4 at 0.5000 0.4927 0.2500; neighbours 6 Cl at 2.49–2.51 Å
Cl ×8 at 0.3371 0.9853 0.9492; neighbours 1 Al at 2.08 Å
Cl ×8 at 0.1594 0.0180 0.5286; neighbours 1 Al at 2.17 Å, 1 V at 2.49 Å
Cl ×8 at 0.4304 0.7266 0.3146; neighbours 1 Al at 2.17 Å, 1 V at 2.50 Å
Cl ×8 at 0.5884 0.7464 0.7205; neighbours 1 Al at 2.16 Å, 1 V at 2.51 Å
Volume 277.3 Å³ per formula unit, formation energy -448 kcal/mol

---

### MnFeP2O8
Space group P1 (No. 1), 36 atoms in the conventional cell
Cell: a = 8.249 Å, b = 8.256 Å, c = 8.426 Å, α = 61.22 °, β = 61.11 °, γ = 61.59 °
Mn ×1 at 0.3591 0.3578 0.3596; neighbours 6 O at 1.84–1.95 Å
Mn ×1 at 0.1401 0.1490 0.1437; neighbours 6 O at 1.85–2.23 Å
Mn ×1 at 0.6476 0.6374 0.6410; neighbours 6 O at 1.86–2.19 Å
Fe ×1 at 0.0022 0.9984 0.9984; neighbours 6 O at 1.98–2.13 Å
Fe ×1 at 0.8529 0.8556 0.8533; neighbours 6 O at 1.90–2.14 Å
Fe ×1 at 0.4996 0.5038 0.4995; neighbours 6 O at 2.04–2.19 Å
P ×1 at 0.4553 0.0399 0.7418; neighbours 4 O at 1.50–1.57 Å
P ×1 at 0.7493 0.4499 0.0489; neighbours 4 O at 1.48–1.57 Å
P ×1 at 0.0452 0.7494 0.4511; neighbours 4 O at 1.50–1.56 Å
P ×1 at 0.9582 0.2489 0.5502; neighbours 4 O at 1.49–1.56 Å
P ×1 at 0.2518 0.5446 0.9633; neighbours 4 O at 1.51–1.55 Å
P ×1 at 0.5390 0.9644 0.2452; neighbours 4 O at 1.51–1.55 Å
O ×1 at 0.6845 0.4822 0.8967; neighbours 1 P at 1.48 Å, 1 Mn at 2.00 Å
O ×1 at 0.8877 0.6836 0.4826; neighbours 1 P at 1.50 Å, 1 Mn at 1.88 Å
O ×1 at 0.5096 0.8834 0.6658; neighbours 1 P at 1.50 Å, 1 Mn at 1.86 Å
O ×1 at 0.2515 0.0498 0.8953; neighbours 1 P at 1.54 Å, 1 Fe at 1.98 Å, 1 Mn at 2.23 Å
O ×1 at 0.6083 0.0087 0.8121; neighbours 1 P at 1.51 Å, 1 Fe at 1.90 Å
O ×1 at 0.4361 0.2465 0.5852; neighbours 1 P at 1.57 Å, 1 Mn at 1.95 Å, 1 Fe at 2.13 Å
O ×1 at 0.9134 0.2469 0.0673; neighbours 1 P at 1.57 Å, 1 Mn at 1.95 Å, 1 Fe at 2.09 Å
O ×1 at 0.5893 0.4302 0.2516; neighbours 1 P at 1.56 Å, 1 Mn at 1.92 Å, 1 Fe at 2.14 Å
O ×1 at 0.9923 0.1744 0.4039; neighbours 1 P at 1.49 Å, 1 Mn at 1.99 Å
O ×1 at 0.2493 0.5880 0.4326; neighbours 1 P at 1.56 Å, 1 Mn at 1.94 Å, 1 Fe at 2.11 Å
O ×1 at 0.9448 0.0921 0.7524; neighbours 1 P at 1.56 Å, 2 Fe at 2.04–2.07 Å
O ×1 at 0.1749 0.3929 0.9991; neighbours 1 P at 1.51 Å, 1 Mn at 1.86 Å
O ×1 at 0.8135 0.6104 0.0149; neighbours 1 P at 1.51 Å, 1 Fe at 1.90 Å
O ×1 at 0.0668 0.9100 0.2503; neighbours 1 P at 1.56 Å, 1 Mn at 1.99 Å, 1 Fe at 2.13 Å
O ×1 at 0.7554 0.4105 0.5670; neighbours 1 P at 1.56 Å, 1 Mn at 1.92 Å, 1 Fe at 2.14 Å
O ×1 at 0.0075 0.8086 0.6124; neighbours 1 P at 1.51 Å, 1 Fe at 1.92 Å
O ×1 at 0.4108 0.5609 0.7635; neighbours 1 P at 1.55 Å, 1 Mn at 1.97 Å, 1 Fe at 2.19 Å
O ×1 at 0.0925 0.7477 0.9499; neighbours 1 P at 1.55 Å, 2 Fe at 2.01–2.13 Å
O ×1 at 0.5458 0.7629 0.3973; neighbours 1 P at 1.53 Å, 1 Fe at 2.04 Å, 1 Mn at 2.19 Å
O ×1 at 0.3888 0.0187 0.1600; neighbours 1 P at 1.51 Å, 1 Mn at 1.85 Å
O ×1 at 0.7453 0.9517 0.0914; neighbours 1 P at 1.55 Å, 2 Fe at 2.03–2.14 Å
O ×1 at 0.4951 0.1198 0.3221; neighbours 1 P at 1.53 Å, 1 Mn at 1.84 Å
O ×1 at 0.1190 0.3213 0.5058; neighbours 1 P at 1.52 Å, 1 Mn at 1.84 Å
O ×1 at 0.3176 0.4994 0.1246; neighbours 1 P at 1.52 Å, 1 Mn at 1.86 Å
Volume 139.2 Å³ per formula unit, formation energy -612 kcal/mol

---

### DyRh3B
Space group Pm-3m (No. 221), 5 atoms in the conventional cell
Cell: a = 4.157 Å
Dy ×1 at 0.5000 0.5000 0.5000; neighbours 12 Rh at 2.94 Å, 6 Dy at 4.16 Å
B ×1 at 0.0000 0.0000 0.0000; neighbours 6 Rh at 2.08 Å
Rh ×3 at 0.5000 0.0000 0.0000; neighbours 2 B at 2.08 Å, 4 Dy at 2.94 Å, 8 Rh at 2.94 Å
Volume 71.8 Å³ per formula unit, formation energy -90 kcal/mol
Same arrangement of atoms: LuPd3B, EuRh3C

---

### NaNdZrTiO6
Space group F-43m (No. 216), 40 atoms in the conventional cell
Cell: a = 7.918 Å
Na ×4 at 0.0000 0.0000 0.0000; neighbours 12 O at 2.80 Å
Nd ×4 at 0.5000 0.5000 0.5000; neighbours 12 O at 2.80 Å
Zr ×4 at 0.7500 0.2500 0.2500; neighbours 6 O at 2.04 Å
Ti ×4 at 0.7500 0.2500 0.7500; neighbours 6 O at 1.92 Å
O ×24 at 0.7500 0.5075 0.2500; neighbours 1 Ti at 1.92 Å, 1 Zr at 2.04 Å, 2 Na at 2.80 Å, 2 Nd at 2.80 Å
Volume 124.1 Å³ per formula unit, formation energy -755 kcal/mol
Same arrangement of atoms: BaCaInSbO6, BaSrPrTiO6, KCaTbBiO6, NaBaEuFeO6

---

### NaTa2SiGe2P5O24
Space group P1 (No. 1), 105 atoms in the conventional cell
Cell: a = 8.397 Å, b = 8.404 Å, c = 21.719 Å, α = 89.86 °, β = 89.89 °, γ = 60.14 °
Na: neighbours 6 O at 2.36–2.71 Å
Ta: neighbours 6 O at 1.88–2.02 Å
Si: neighbours 4 O at 1.58–1.66 Å
Ge: neighbours 6 O at 1.77–1.92 Å
P: neighbours 4 O at 1.50–1.56 Å
O: neighbours 0 to 1 P at 1.50–1.56 Å, 0 to 1 Ta at 1.88–2.02 Å, 0 to 1 Si at 1.58–1.66 Å, 0 to 1 Ge at 1.77–1.92 Å, 0 to 1 Na at 2.36–2.71 Å
Volume 443.1 Å³ per formula unit, formation energy -2101 kcal/mol

---

### Na7Fe2O8
Space group P1 (No. 1), 68 atoms in the conventional cell
Cell: a = 5.726 Å, b = 9.033 Å, c = 17.735 Å, α = 90.53 °, β = 90.27 °, γ = 91.18 °
Na: neighbours 4 to 7 O at 2.17–3.04 Å
Fe: neighbours 4 O at 1.70–1.81 Å
O: neighbours 1 Fe at 1.70–1.81 Å, 4 to 6 Na at 2.17–3.04 Å
Volume 229.3 Å³ per formula unit, formation energy -614 kcal/mol

---

### CsKNa2Li12Si4O16
Space group I4/m (No. 87), 72 atoms in the conventional cell
Cell: a = 10.957 Å, c = 6.335 Å
Cs ×2 at 0.0000 0.0000 0.0000; neighbours 12 O at 3.06–3.75 Å
K ×2 at 0.0000 0.0000 0.5000; neighbours 8 O at 2.82 Å
Na ×4 at 0.0000 0.5000 0.2500; neighbours 8 O at 2.48–2.69 Å
Li ×8 at 0.7890 0.5746 0.5000; neighbours 4 O at 1.90–2.04 Å
Li ×16 at 0.7416 0.3877 0.7582; neighbours 4 O at 1.89–2.31 Å
Si ×8 at 0.0788 0.7146 0.5000; neighbours 4 O at 1.63 Å
O ×16 at 0.2951 0.4055 0.2156; neighbours 1 Si at 1.63 Å, 3 Li at 1.91–2.31 Å, 1 K at 2.82 Å, 1 Cs at 3.06 Å
O ×8 at 0.1623 0.5616 0.0000; neighbours 1 Si at 1.64 Å, 3 Li at 1.90–1.94 Å, 2 Na at 2.48 Å
O ×8 at 0.8279 0.4012 0.5000; neighbours 1 Si at 1.63 Å, 3 Li at 1.89–1.95 Å, 2 Na at 2.69 Å, 1 Cs at 3.75 Å
Volume 380.3 Å³ per formula unit, formation energy -2178 kcal/mol

---

### Ca4CoN4
Space group P-1 (No. 2), 18 atoms in the conventional cell
Cell: a = 5.864 Å, b = 5.981 Å, c = 8.392 Å, α = 69.82 °, β = 87.89 °, γ = 73.03 °
Ca ×2 at 0.1986 0.2841 0.1542; neighbours 5 N at 2.37–2.56 Å
Ca ×2 at 0.2998 0.8398 0.9881; neighbours 6 N at 2.39–2.73 Å
Ca ×2 at 0.2613 0.9606 0.5873; neighbours 5 N at 2.33–3.11 Å
Ca ×2 at 0.7766 0.4074 0.6274; neighbours 5 N at 2.42–2.55 Å
Co ×2 at 0.2674 0.4106 0.7567; neighbours 4 N at 1.85–1.96 Å
N ×2 at 0.0207 0.6992 0.6048; neighbours 1 Co at 1.96 Å, 5 Ca at 2.33–2.52 Å
N ×2 at 0.0451 0.2649 0.8881; neighbours 1 Co at 1.89 Å, 5 Ca at 2.39–2.56 Å
N ×2 at 0.4670 0.5780 0.7955; neighbours 1 Co at 1.85 Å, 5 Ca at 2.35–2.60 Å
N ×2 at 0.4900 0.8743 0.2644; neighbours 1 Co at 1.93 Å, 6 Ca at 2.43–3.11 Å
Volume 131.8 Å³ per formula unit, formation energy -119 kcal/mol